# Crystal structures (calculated, from a machine-learned potential, ±0.03 eV per atom)

### Na4Bi2C4SO16
Space group P1 (No. 1), 108 atoms in the conventional cell
Cell: a = 9.954 Å, b = 10.006 Å, c = 16.958 Å, α = 89.62 °, β = 74.01 °, γ = 61.24 °
Na: neighbours 4 to 7 O at 2.19–3.05 Å
Bi: neighbours 5 to 8 O at 2.14–2.88 Å
C: neighbours 3 O at 1.24–1.33 Å
S: neighbours 4 O at 1.46–1.48 Å
O: neighbours 0 to 1 C at 1.24–1.33 Å, 0 to 3 Na at 2.19–3.05 Å, 0 to 2 Bi at 2.14–2.88 Å, 0 to 1 S at 1.46–1.48 Å
Volume 351.9 Å³ per formula unit, formation energy -45.36 eV per formula unit

---

### Na6Bi2C4SO16
Space group Fd-3 (No. 203), 232 atoms in the conventional cell, origin choice 2
Cell: a = 14.369 Å
Na ×48 at 0.8750 0.6705 0.8750; neighbours 6 O at 2.36–2.41 Å
Bi ×16 at 0.5000 0.2500 0.2500; neighbours 6 O at 2.57 Å
C ×32 at 0.7328 0.2328 0.2328; neighbours 3 O at 1.29 Å
S ×8 at 0.8750 0.8750 0.8750; neighbours 4 O at 1.48 Å
O ×96 at 0.6710 0.2302 0.2977; neighbours 1 C at 1.29 Å, 2 Na at 2.36–2.41 Å, 1 Bi at 2.57 Å
O ×32 at 0.8157 0.8157 0.9343; neighbours 1 S at 1.48 Å, 3 Na at 2.41 Å
Volume 370.8 Å³ per formula unit, formation energy -49.04 eV per formula unit
Same arrangement of atoms: Li6V2C4SO16, Li6Mn2C4SO16

---

# Crystal structures (±0.7 kcal/mol per atom)

### BiC3O6
Space group R3m (No. 160), 30 atoms in the conventional cell
Cell: a = 10.724 Å, c = 4.071 Å
Bi ×3 at 0.3333 0.6667 0.8861; neighbours 9 O at 2.37–2.75 Å
C ×9 at 0.3661 0.1830 0.1058; neighbours 2 O at 1.22–1.25 Å
O ×9 at 0.2731 0.1366 0.3164; neighbours 1 C at 1.22 Å, 1 Bi at 2.57 Å
O ×9 at 0.5002 0.2501 0.1128; neighbours 1 C at 1.25 Å, 2 Bi at 2.37–2.75 Å
Volume 135.2 Å³ per formula unit, formation energy -156 kcal/mol

---

### BiOs3C9O9
Space group P-1 (No. 2), 44 atoms in the conventional cell
Cell: a = 8.315 Å, b = 8.600 Å, c = 11.759 Å, α = 78.95 °, β = 81.41 °, γ = 67.15 °
Bi ×2 at 0.0780 0.1524 0.4201; neighbours 3 Os at 2.70–3.05 Å, 1 Bi at 3.48 Å
Os ×2 at 0.0524 0.1940 0.1893; neighbours 3 C at 1.88–1.91 Å, 2 Os at 2.66–3.09 Å, 1 Bi at 2.70 Å
Os ×2 at 0.1626 0.4216 0.3100; neighbours 3 C at 1.89–1.91 Å, 2 Os at 2.68–3.09 Å, 1 Bi at 2.72 Å
Os ×2 at 0.3789 0.1313 0.2327; neighbours 3 C at 1.88–1.91 Å, 2 Os at 2.66–2.68 Å, 1 Bi at 3.05 Å
C ×2 at 0.8094 0.3349 0.1944; neighbours 1 O at 1.14 Å, 1 Os at 1.91 Å
C ×2 at 0.1320 0.2653 0.0343; neighbours 1 O at 1.15 Å, 1 Os at 1.91 Å
C ×2 at 0.0100 0.0107 0.1524; neighbours 1 O at 1.15 Å, 1 Os at 1.88 Å
C ×2 at 0.9313 0.5894 0.3219; neighbours 1 O at 1.15 Å, 1 Os at 1.91 Å
C ×2 at 0.2493 0.5287 0.3991; neighbours 1 O at 1.15 Å, 1 Os at 1.89 Å
C ×2 at 0.2576 0.5063 0.1650; neighbours 1 O at 1.14 Å, 1 Os at 1.90 Å
C ×2 at 0.5293 0.1273 0.3414; neighbours 1 O at 1.15 Å, 1 Os at 1.90 Å
C ×2 at 0.5525 0.1221 0.1086; neighbours 1 O at 1.15 Å, 1 Os at 1.88 Å
C ×2 at 0.4107 0.9008 0.2270; neighbours 1 O at 1.14 Å, 1 Os at 1.91 Å
O ×2 at 0.6640 0.4201 0.1977; neighbours 1 C at 1.14 Å
O ×2 at 0.1761 0.3137 0.9419; neighbours 1 C at 1.15 Å
O ×2 at 0.9913 0.8925 0.1341; neighbours 1 C at 1.15 Å
O ×2 at 0.7923 0.6906 0.3252; neighbours 1 C at 1.15 Å
O ×2 at 0.3030 0.5898 0.4556; neighbours 1 C at 1.15 Å
O ×2 at 0.3040 0.5625 0.0759; neighbours 1 C at 1.14 Å
O ×2 at 0.6184 0.1184 0.4102; neighbours 1 C at 1.15 Å
O ×2 at 0.6556 0.1168 0.0312; neighbours 1 C at 1.15 Å
O ×2 at 0.4296 0.7612 0.2295; neighbours 1 C at 1.14 Å
Volume 379.0 Å³ per formula unit, formation energy -271 kcal/mol

---

### BiOs2C6O6
Space group C2/c (No. 15), 120 atoms in the conventional cell
Cell: a = 13.277 Å, b = 12.447 Å, c = 12.276 Å, β = 94.51 °
Bi ×8 at 0.3899 0.4096 0.2114; neighbours 3 Os at 2.80–2.94 Å, 1 Bi at 3.00 Å
Os ×8 at 0.9686 0.7974 0.4110; neighbours 3 C at 1.89–1.91 Å, 2 Os at 2.85–2.90 Å, 2 Bi at 2.86–2.94 Å
Os ×8 at 0.8924 0.6847 0.2195; neighbours 3 C at 1.90 Å, 1 Bi at 2.80 Å, 3 Os at 2.85–2.90 Å
C ×8 at 0.1039 0.4629 0.7369; neighbours 1 O at 1.15 Å, 1 Os at 1.91 Å
C ×8 at 0.3555 0.6316 0.9617; neighbours 1 O at 1.15 Å, 1 Os at 1.89 Å
C ×8 at 0.9434 0.6628 0.4786; neighbours 1 O at 1.14 Å, 1 Os at 1.91 Å
C ×8 at 0.1611 0.6532 0.4254; neighbours 1 O at 1.15 Å, 1 Os at 1.90 Å
C ×8 at 0.7641 0.7079 0.2746; neighbours 1 O at 1.15 Å, 1 Os at 1.90 Å
C ×8 at 0.0536 0.1493 0.0304; neighbours 1 O at 1.15 Å, 1 Os at 1.90 Å
O ×8 at 0.1873 0.2241 0.3080; neighbours 1 C at 1.15 Å
O ×8 at 0.1974 0.6359 0.5116; neighbours 1 C at 1.15 Å
O ×8 at 0.9301 0.4156 0.0238; neighbours 1 C at 1.14 Å
O ×8 at 0.2871 0.4122 0.4923; neighbours 1 C at 1.15 Å
O ×8 at 0.8917 0.4484 0.2871; neighbours 1 C at 1.15 Å
O ×8 at 0.8960 0.1195 0.3954; neighbours 1 C at 1.15 Å
Volume 252.8 Å³ per formula unit, formation energy -216 kcal/mol

---

### Bi2Ru3C9O9
Space group P-1 (No. 2), 92 atoms in the conventional cell
Cell: a = 8.974 Å, b = 9.218 Å, c = 22.272 Å, α = 86.16 °, β = 88.18 °, γ = 62.36 °
Bi ×2 at 0.8982 0.3601 0.5286; neighbours 3 Ru at 2.74 Å
Bi ×2 at 0.9366 0.3125 0.0343; neighbours 3 Ru at 2.76 Å
Bi ×2 at 0.0969 0.8054 0.2832; neighbours 3 Ru at 2.74–2.80 Å
Bi ×2 at 0.2070 0.7289 0.7801; neighbours 3 Ru at 2.72–2.74 Å
Ru ×2 at 0.7473 0.4699 0.6370; neighbours 3 C at 1.90–1.91 Å, 2 Bi at 2.74–2.80 Å, 2 Ru at 2.88–2.92 Å
Ru ×2 at 0.0469 0.2815 0.1508; neighbours 3 C at 1.89–1.93 Å, 2 Bi at 2.74 Å, 2 Ru at 2.93 Å
Ru ×2 at 0.1642 0.8566 0.3972; neighbours 3 C at 1.90–1.92 Å, 2 Bi at 2.75 Å, 2 Ru at 2.88–2.94 Å
Ru ×2 at 0.6916 0.4751 0.1186; neighbours 3 C at 1.89–1.92 Å, 2 Bi at 2.72–2.77 Å, 2 Ru at 2.93 Å
Ru ×2 at 0.1454 0.8824 0.8862; neighbours 3 C at 1.89–1.93 Å, 2 Bi at 2.74–2.76 Å, 2 Ru at 2.93 Å
Ru ×2 at 0.1019 0.2331 0.6277; neighbours 3 C at 1.90–1.91 Å, 2 Bi at 2.74 Å, 2 Ru at 2.92–2.94 Å
C ×2 at 0.7511 0.0097 0.1628; neighbours 1 O at 1.15 Å, 1 Ru at 1.92 Å
C ×2 at 0.6754 0.5473 0.7157; neighbours 1 O at 1.15 Å, 1 Ru at 1.91 Å
C ×2 at 0.8559 0.7911 0.7708; neighbours 1 O at 1.15 Å, 1 Ru at 1.91 Å
C ×2 at 0.4920 0.5383 0.9150; neighbours 1 O at 1.15 Å, 1 Ru at 1.89 Å
C ×2 at 0.9654 0.5090 0.8476; neighbours 1 O at 1.15 Å, 1 Ru at 1.89 Å
C ×2 at 0.2476 0.9024 0.9577; neighbours 1 O at 1.14 Å, 1 Ru at 1.93 Å
C ×2 at 0.6462 0.1402 0.6433; neighbours 1 O at 1.14 Å, 1 Ru at 1.91 Å
C ×2 at 0.7301 0.9814 0.3461; neighbours 1 O at 1.14 Å, 1 Ru at 1.91 Å
C ×2 at 0.2527 0.3307 0.3932; neighbours 1 O at 1.14 Å, 1 Ru at 1.91 Å
C ×2 at 0.1465 0.3601 0.6811; neighbours 1 O at 1.15 Å, 1 Ru at 1.90 Å
C ×2 at 0.7364 0.8322 0.8876; neighbours 1 O at 1.14 Å, 1 Ru at 1.93 Å
C ×2 at 0.0114 0.0827 0.3849; neighbours 1 O at 1.15 Å, 1 Ru at 1.90 Å
C ×2 at 0.4663 0.4841 0.3932; neighbours 1 O at 1.15 Å, 1 Ru at 1.90 Å
C ×2 at 0.7586 0.1251 0.5256; neighbours 1 O at 1.15 Å, 1 Ru at 1.92 Å
C ×2 at 0.9305 0.0675 0.8885; neighbours 1 O at 1.15 Å, 1 Ru at 1.89 Å
C ×2 at 0.6868 0.6557 0.0686; neighbours 1 O at 1.14 Å, 1 Ru at 1.92 Å
C ×2 at 0.4372 0.3806 0.8200; neighbours 1 O at 1.15 Å, 1 Ru at 1.92 Å
C ×2 at 0.2516 0.2445 0.5668; neighbours 1 O at 1.15 Å, 1 Ru at 1.91 Å
O ×2 at 0.6754 0.7702 0.0416; neighbours 1 C at 1.14 Å
O ×2 at 0.9244 0.2202 0.3765; neighbours 1 C at 1.15 Å
O ×2 at 0.3105 0.9202 0.9984; neighbours 1 C at 1.14 Å
O ×2 at 0.3781 0.3920 0.2398; neighbours 1 C at 1.15 Å
O ×2 at 0.4047 0.5452 0.5880; neighbours 1 C at 1.15 Å
O ×2 at 0.2140 0.1710 0.2744; neighbours 1 C at 1.15 Å
O ×2 at 0.1791 0.4352 0.7123; neighbours 1 C at 1.15 Å
O ×2 at 0.6055 0.5432 0.9352; neighbours 1 C at 1.15 Å
O ×2 at 0.6230 0.1076 0.3321; neighbours 1 C at 1.14 Å
O ×2 at 0.6428 0.7567 0.4639; neighbours 1 C at 1.15 Å
O ×2 at 0.3975 0.1024 0.0942; neighbours 1 C at 1.14 Å
O ×2 at 0.8025 0.1822 0.8898; neighbours 1 C at 1.15 Å
O ×2 at 0.7074 0.1023 0.4827; neighbours 1 C at 1.15 Å
O ×2 at 0.5232 0.2844 0.7879; neighbours 1 C at 1.15 Å
O ×2 at 0.9688 0.3837 0.8445; neighbours 1 C at 1.15 Å
O ×2 at 0.7360 0.7936 0.5894; neighbours 1 C at 1.14 Å
O ×2 at 0.6938 0.9346 0.1878; neighbours 1 C at 1.15 Å
O ×2 at 0.5310 0.1385 0.6659; neighbours 1 C at 1.14 Å
Volume 407.1 Å³ per formula unit, formation energy -331 kcal/mol